Crystal structure (calculated, from a machine-learned potential, ±0.05 eV per atom)

### W3H
Space group P-1 (No. 2), 8 atoms in the conventional cell
Cell: a = 4.551 Å, b = 5.300 Å, c = 5.340 Å, α = 63.23 °, β = 64.78 °, γ = 65.67 °
H ×2 at 0.6007 0.4979 0.3044; neighbours 6 W at 1.84–2.76 Å
W ×2 at 0.3208 0.7599 0.0756; neighbours 2 H at 1.84–2.76 Å, 8 W at 2.71–2.88 Å
W ×2 at 0.3250 0.2427 0.5861; neighbours 2 H at 1.90 Å, 8 W at 2.70–2.90 Å
W ×2 at 0.0215 0.2367 0.2505; neighbours 2 H at 1.84–2.76 Å, 8 W at 2.70–2.90 Å
Volume 50.1 Å³ per formula unit, formation energy 0.93 eV per formula unit